Crystal structures (computed, from a machine-learned potential, ±0.03 eV per atom)

### W3O7F
Space group Cmmm (No. 65), 22 atoms in the conventional cell
Cell: a = 6.213 Å, b = 10.796 Å, c = 3.771 Å
W ×2 at 0.5000 0.5000 0.5000
W ×4 at 0.0000 0.3037 0.5000
O ×8 at 0.6893 0.3502 0.5000
O ×2 at 0.0000 0.0000 0.0000
O ×4 at 0.0000 0.3070 0.0000
F ×2 at 0.0000 0.5000 0.5000
Volume 126.5 Å³ per formula unit, formation energy -23.72 eV per formula unit

### Y6O5F8
Space group P2_12_12 (No. 18), 76 atoms in the conventional cell
Cell: a = 5.505 Å, b = 32.956 Å, c = 5.405 Å
Y ×2 at 0.0000 0.5000 0.7814
Y ×2 at 0.5000 0.5000 0.2044
Y ×4 at 0.9760 0.5826 0.1971
Y ×4 at 0.5199 0.4176 0.7867
Y ×4 at 0.0330 0.6652 0.7856
Y ×4 at 0.4931 0.3359 0.2095
Y ×4 at 0.9573 0.7495 0.2240
O ×4 at 0.2284 0.5417 0.0060
O ×4 at 0.2713 0.4579 0.9793
O ×4 at 0.2557 0.6252 0.0189
O ×4 at 0.2442 0.3723 0.9647
O ×4 at 0.2373 0.7103 0.0387
F ×4 at 0.8715 0.6860 0.4067
F ×4 at 0.6092 0.3146 0.5903
F ×4 at 0.0834 0.7498 0.6131
F ×4 at 0.8219 0.5373 0.4722
F ×4 at 0.6791 0.4623 0.5129
F ×4 at 0.1508 0.6143 0.5341
F ×4 at 0.3566 0.3883 0.4415
F ×4 at 0.2632 0.2915 0.9521
Volume 245.2 Å³ per formula unit, formation energy -81.88 eV per formula unit

### YOF
Space group P4/nmm (No. 129), 6 atoms in the conventional cell, origin choice 2
Cell: a = 3.817 Å, c = 5.425 Å
Y ×2 at 0.2500 0.2500 0.7116
O ×2 at 0.7500 0.2500 0.5000
F ×2 at 0.2500 0.7500 0.0000
Volume 39.5 Å³ per formula unit, formation energy -12.76 eV per formula unit
Same arrangement of atoms: PuOF, LaOF, YbOF, BiOF

### Y5O4F7
Space group C2 (No. 5), 64 atoms in the conventional cell
Cell: a = 27.539 Å, b = 5.511 Å, c = 5.394 Å, β = 90.34 °
Y ×4 at 0.6470 0.2784 0.7879
Y ×4 at 0.6487 0.8054 0.2127
Y ×4 at 0.7506 0.2288 0.2242
Y ×4 at 0.5491 0.2548 0.2115
Y ×4 at 0.5498 0.7512 0.7950
O ×4 at 0.6000 0.0305 0.9811
O ×4 at 0.6029 0.5307 0.0309
O ×2 at 0.0000 0.4920 0.0000
O ×2 at 0.5000 0.4926 0.0000
O ×4 at 0.7023 0.0088 0.9591
F ×4 at 0.5862 0.4200 0.5507
F ×4 at 0.5900 0.9291 0.4695
F ×4 at 0.7507 0.3543 0.6146
F ×2 at 0.0000 0.5886 0.5000
F ×2 at 0.5000 0.5936 0.5000
F ×4 at 0.7001 0.5081 0.0468
F ×4 at 0.6733 0.1642 0.4075
F ×4 at 0.6738 0.6422 0.5917
Volume 204.6 Å³ per formula unit, formation energy -69.10 eV per formula unit

### Y2O3F3
Space group P-6 (No. 174), 8 atoms in the conventional cell
Cell: a = 5.693 Å, c = 3.851 Å
Y ×1 at 0.0000 0.0000 0.5000
Y ×1 at 0.3333 0.6667 0.0000
O ×3 at 0.0970 0.4524 0.5000
F ×3 at 0.2679 0.2379 0.0000
Volume 108.1 Å³ per formula unit, formation energy -23.95 eV per formula unit

### Y2OF
Space group Pm (No. 6), 4 atoms in the conventional cell
Cell: a = 3.681 Å, b = 3.551 Å, c = 7.059 Å, β = 90.74 °
Y ×1 at 0.5058 0.5000 0.2629
Y ×1 at 0.4967 0.0000 0.7329
O ×1 at 0.4985 0.5000 0.5598
F ×1 at 0.4990 0.5000 0.9444
Volume 92.3 Å³ per formula unit, formation energy -10.81 eV per formula unit

### YOF
Space group F-43m (No. 216), 12 atoms in the conventional cell
Cell: a = 5.359 Å
Y ×4 at 0.2500 0.2500 0.7500
O ×4 at 0.5000 0.5000 0.5000
F ×4 at 0.0000 0.0000 0.0000
Volume 38.5 Å³ per formula unit, formation energy -12.70 eV per formula unit
Same arrangement of atoms: NiBTe, BeZrCd

### YOF
Space group R-3m (No. 166), 18 atoms in the conventional cell
Cell: a = 3.782 Å, c = 18.788 Å
Y ×6 at 0.6667 0.3333 0.5916
O ×6 at 0.0000 0.0000 0.6210
F ×6 at 0.3333 0.6667 0.5359
Volume 38.8 Å³ per formula unit, formation energy -12.82 eV per formula unit
Same arrangement of atoms: PrOF, ErOF, ThNF, CeOF